## Crystal structures (calculated, ±3 kJ/mol per atom)

Sr2PrFe3O9
Space group C2/m (No. 12), 60 atoms in the conventional cell
Cell: a = 9.399 Å, b = 5.416 Å, c = 13.306 Å, β = 90.52 °
Sr ×4 at 0.1672 0.0000 0.0831; neighbours 12 O at 2.54–2.95 Å
Sr ×4 at 0.3345 0.5000 0.4176; neighbours 12 O at 2.51–3.04 Å
Pr ×4 at 0.4951 0.0000 0.7505; neighbours 12 O at 2.44–2.92 Å
Fe ×4 at 0.3327 0.5000 0.1659; neighbours 6 O at 1.90–1.94 Å
Fe ×2 at 0.0000 0.5000 0.5000; neighbours 6 O at 1.93–1.95 Å
Fe ×2 at 0.5000 0.0000 0.0000; neighbours 6 O at 1.92–1.95 Å
Fe ×4 at 0.1661 0.0000 0.3345; neighbours 6 O at 1.91–1.94 Å
O ×8 at 0.4313 0.7559 0.0952; neighbours 2 Fe at 1.92–1.95 Å, 1 Pr at 2.53 Å, 3 Sr at 2.62–2.89 Å
O ×8 at 0.0961 0.7473 0.4208; neighbours 2 Fe at 1.91–1.93 Å, 3 Sr at 2.61–2.81 Å, 1 Pr at 2.77 Å
O ×8 at 0.2689 0.2463 0.7566; neighbours 2 Fe at 1.93 Å, 2 Pr at 2.51–2.92 Å, 2 Sr at 2.60–2.84 Å
O ×4 at 0.3217 0.0000 0.9276; neighbours 2 Fe at 1.90–1.92 Å, 3 Sr at 2.54–2.71 Å, 1 Pr at 2.88 Å
O ×4 at 0.4854 0.5000 0.2629; neighbours 2 Fe at 1.92–1.94 Å, 2 Sr at 2.51–2.95 Å, 2 Pr at 2.72 Å
O ×4 at 0.1486 0.5000 0.6032; neighbours 2 Fe at 1.92–1.95 Å, 1 Pr at 2.44 Å, 3 Sr at 2.73–3.04 Å
Volume 169.3 Å³ per formula unit, formation energy -3540 kJ/mol

---

SrPrFe2O6
Space group Pmn2_1 (No. 31), 20 atoms in the conventional cell
Cell: a = 7.690 Å, b = 5.457 Å, c = 5.449 Å
Sr ×2 at 0.5000 0.2319 0.5021; neighbours 12 O at 2.48–3.04 Å
Pr ×2 at 0.5000 0.7166 0.9930; neighbours 12 O at 2.39–3.22 Å
Fe ×4 at 0.7500 0.7534 0.4995; neighbours 6 O at 1.94–1.97 Å
O ×4 at 0.7857 0.0349 0.2845; neighbours 2 Fe at 1.95 Å, 2 Pr at 2.42–3.22 Å, 2 Sr at 2.68–2.72 Å
O ×4 at 0.2230 0.5208 0.2301; neighbours 2 Fe at 1.95 Å, 2 Sr at 2.51–3.04 Å, 2 Pr at 2.58–2.71 Å
O ×2 at 0.5000 0.7557 0.4293; neighbours 2 Fe at 1.96 Å, 2 Pr at 2.39–3.08 Å, 2 Sr at 2.63–2.89 Å
O ×2 at 0.5000 0.2636 0.0473; neighbours 2 Fe at 1.94 Å, 2 Sr at 2.48–2.98 Å, 2 Pr at 2.49–3.00 Å
Volume 114.3 Å³ per formula unit, formation energy -2447 kJ/mol

---

Pr5FeTi4O17
Space group P2_1/c (No. 14), 108 atoms in the conventional cell
Cell: a = 7.689 Å, b = 5.455 Å, c = 31.385 Å, β = 97.08 °
Pr ×4 at 0.2898 0.4869 0.0814; neighbours 10 O at 2.33–3.06 Å
Pr ×4 at 0.8552 0.9660 0.2027; neighbours 10 O at 2.38–3.25 Å
Pr ×4 at 0.6426 0.4057 0.2815; neighbours 7 O at 2.31–2.45 Å
Pr ×4 at 0.7982 0.9987 0.5944; neighbours 12 O at 2.39–3.30 Å
Pr ×4 at 0.7537 0.9957 0.0058; neighbours 12 O at 2.35–3.25 Å
Ti ×4 at 0.5463 0.9889 0.0930; neighbours 6 O at 1.83–2.13 Å
Ti ×4 at 0.9535 0.0094 0.9061; neighbours 6 O at 1.83–2.15 Å
Ti ×4 at 0.0921 0.4611 0.1785; neighbours 6 O at 1.77–2.24 Å
Ti ×4 at 0.5817 0.4682 0.1765; neighbours 6 O at 1.84–2.18 Å
Fe ×2 at 0.0000 0.0000 0.5000; neighbours 6 O at 1.97–2.04 Å
Fe ×2 at 0.5000 0.5000 0.0000; neighbours 6 O at 1.97–2.03 Å
O ×4 at 0.5850 0.1998 0.2119; neighbours 1 Ti at 1.84 Å, 3 Pr at 2.40–2.48 Å
O ×4 at 0.7489 0.4259 0.9978; neighbours 2 Fe at 1.97 Å, 4 Pr at 2.36–3.12 Å
O ×4 at 0.0960 0.8269 0.7258; neighbours 1 Ti at 1.88 Å, 3 Pr at 2.41–2.50 Å
O ×4 at 0.8359 0.0968 0.6708; neighbours 2 Ti at 1.98–2.02 Å, 3 Pr at 2.44–3.23 Å
O ×4 at 0.6301 0.8133 0.7213; neighbours 1 Ti at 1.85 Å, 3 Pr at 2.41–2.43 Å
O ×4 at 0.0076 0.2831 0.9473; neighbours 1 Ti at 1.98 Å, 1 Fe at 2.04 Å, 4 Pr at 2.41–3.25 Å
O ×4 at 0.3724 0.2099 0.8619; neighbours 2 Ti at 1.83–2.18 Å, 2 Pr at 2.55–2.69 Å
O ×4 at 0.4616 0.6963 0.8803; neighbours 2 Ti at 1.92–1.99 Å, 2 Pr at 2.35–2.49 Å
O ×4 at 0.9886 0.2944 0.3608; neighbours 2 Ti at 1.83–2.24 Å, 2 Pr at 2.58–2.62 Å
O ×4 at 0.4392 0.2831 0.9477; neighbours 1 Ti at 1.97 Å, 1 Fe at 2.03 Å, 4 Pr at 2.42–3.25 Å
O ×4 at 0.1271 0.3208 0.7060; neighbours 1 Ti at 1.77 Å, 3 Pr at 2.31–3.25 Å
O ×4 at 0.2955 0.9293 0.0908; neighbours 2 Ti at 1.95 Å, 3 Pr at 2.43–3.06 Å
O ×4 at 0.5239 0.7945 0.9629; neighbours 1 Fe at 2.01 Å, 1 Ti at 2.13 Å, 4 Pr at 2.36–3.30 Å
O ×4 at 0.0805 0.3076 0.1192; neighbours 2 Ti at 1.91–2.03 Å, 2 Pr at 2.33–2.45 Å
O ×4 at 0.6651 0.0530 0.3304; neighbours 2 Ti at 1.94–1.99 Å, 2 Pr at 2.45–2.77 Å
O ×4 at 0.0606 0.2944 0.5369; neighbours 1 Fe at 2.00 Å, 1 Ti at 2.15 Å, 4 Pr at 2.35–3.29 Å
O ×4 at 0.2091 0.5702 0.4184; neighbours 2 Ti at 2.00 Å, 3 Pr at 2.39–3.13 Å
Volume 326.6 Å³ per formula unit, formation energy -9049 kJ/mol

---

Pr2FeVO6
Space group P2_1/c (No. 14), 20 atoms in the conventional cell
Cell: a = 5.447 Å, b = 5.583 Å, c = 9.451 Å, β = 125.22 °
Pr ×4 at 0.7384 0.5515 0.2498; neighbours 10 O at 2.35–3.25 Å
V ×2 at 0.0000 0.0000 0.5000; neighbours 6 O at 1.98–2.01 Å
Fe ×2 at 0.5000 0.0000 0.0000; neighbours 6 O at 2.00–2.03 Å
O ×4 at 0.8379 0.9768 0.2512; neighbours 1 V at 1.98 Å, 1 Fe at 2.00 Å, 4 Pr at 2.35–3.25 Å
O ×4 at 0.2465 0.7933 0.0454; neighbours 1 V at 2.00 Å, 1 Fe at 2.03 Å, 3 Pr at 2.38–2.70 Å
O ×4 at 0.3432 0.2047 0.5457; neighbours 1 V at 2.01 Å, 1 Fe at 2.01 Å, 3 Pr at 2.37–2.70 Å
Volume 117.4 Å³ per formula unit, formation energy -2929 kJ/mol

---

## Crystal structures (±0.7 kcal/mol per atom)

FePtO2
Space group R-3m (No. 166), 12 atoms in the conventional cell
Cell: a = 2.921 Å, c = 18.360 Å
Fe ×3 at 0.6667 0.3333 0.8333; neighbours 6 O at 1.99 Å
Pt ×3 at 0.0000 0.0000 0.0000; neighbours 2 O at 2.00 Å
O ×6 at 0.3333 0.6667 0.7755; neighbours 3 Fe at 1.99 Å, 1 Pt at 2.00 Å
Volume 45.2 Å³ per formula unit, formation energy -102 kcal/mol
Same arrangement of atoms: CrAuO2

Rb2Fe2O3
Space group Pnma (No. 62), 28 atoms in the conventional cell
Cell: a = 11.741 Å, b = 6.141 Å, c = 7.995 Å
Rb ×4 at 0.0590 0.2500 0.8735; neighbours 5 O at 2.88–2.98 Å
Rb ×4 at 0.1242 0.7500 0.5015; neighbours 7 O at 2.90–3.31 Å
Fe ×4 at 0.1446 0.2500 0.2802; neighbours 3 O at 1.85–1.87 Å
Fe ×4 at 0.2273 0.7500 0.0917; neighbours 3 O at 1.85–1.88 Å
O ×4 at 0.1223 0.2500 0.5122; neighbours 2 Fe at 1.87 Å, 4 Rb at 2.90–3.07 Å
O ×8 at 0.1481 0.9994 0.1510; neighbours 2 Fe at 1.85 Å, 4 Rb at 2.88–3.31 Å
Volume 144.1 Å³ per formula unit, formation energy -243 kcal/mol